# Crystal structure (computed, machine-learned potential, ±1.2 kcal/mol per atom)

### Ca3Mo3N5
Space group P-1 (No. 2), 22 atoms in the conventional cell
Cell: a = 5.741 Å, b = 7.328 Å, c = 8.030 Å, α = 105.06 °, β = 101.89 °, γ = 102.39 °
Ca ×2 at 0.8069 0.4460 0.5934; neighbours 6 N at 2.42–2.93 Å
Ca ×2 at 0.6692 0.8311 0.8718; neighbours 5 N at 2.42–2.54 Å
Ca ×2 at 0.6759 0.6479 0.2009; neighbours 5 N at 2.31–2.57 Å
Mo ×2 at 0.8885 0.3143 0.9950; neighbours 4 N at 1.94–2.10 Å, 1 Mo at 2.72 Å
Mo ×2 at 0.7663 0.9985 0.5678; neighbours 5 N at 1.93–2.28 Å, 2 Mo at 2.75–2.84 Å
Mo ×2 at 0.1593 0.8920 0.7362; neighbours 4 N at 1.97–2.19 Å, 2 Mo at 2.75–2.84 Å
N ×2 at 0.9945 0.0964 0.8395; neighbours 3 Mo at 2.03–2.14 Å, 3 Ca at 2.50–2.54 Å
N ×2 at 0.9430 0.7778 0.4876; neighbours 3 Mo at 1.97–2.28 Å, 3 Ca at 2.31–2.79 Å
N ×2 at 0.7518 0.5185 0.8935; neighbours 2 Mo at 2.04–2.10 Å, 4 Ca at 2.36–2.57 Å
N ×2 at 0.4523 0.8769 0.6000; neighbours 3 Mo at 1.93–2.19 Å, 2 Ca at 2.42 Å
N ×2 at 0.2212 0.6473 0.7889; neighbours 2 Mo at 1.94–2.03 Å, 4 Ca at 2.38–2.93 Å
Volume 153.1 Å³ per formula unit, formation energy -137 kcal/mol